## Crystal structures (calculated, machine-learned potential, ±1.2 kcal/mol per atom)

Na6Ni3H3B9P6O38
Space group P6_3 (No. 173), 130 atoms in the conventional cell
Cell: a = 11.599 Å, c = 12.025 Å
Na ×6 at 0.7147 0.6987 0.0257
Na ×2 at 0.6667 0.3333 0.3768
Na ×2 at 0.3333 0.6667 0.3696
Na ×2 at 0.0000 0.0000 0.0244
Ni ×6 at 0.9974 0.5017 0.2793
B ×6 at 0.0397 0.7522 0.1315
B ×6 at 0.2953 0.0453 0.4297
B ×6 at 0.0925 0.5964 0.0350
P ×6 at 0.1873 0.8081 0.3167
P ×6 at 0.8159 0.1965 0.2398
H ×6 at 0.1690 0.5084 0.1179
O ×6 at 0.1130 0.8386 0.2250
O ×6 at 0.8082 0.1023 0.1446
O ×6 at 0.2032 0.9010 0.4148
O ×6 at 0.8832 0.1639 0.3374
O ×6 at 0.0610 0.6352 0.1322
O ×6 at 0.9302 0.3662 0.4332
O ×6 at 0.1045 0.6697 0.3659
O ×6 at 0.9063 0.3338 0.1927
O ×6 at 0.0855 0.8265 0.0303
O ×6 at 0.3205 0.8323 0.2731
O ×6 at 0.8294 0.5106 0.2771
O ×6 at 0.1508 0.5184 0.0401
O ×2 at 0.6667 0.3333 0.0804
O ×2 at 0.0000 0.0000 0.8032
Volume 700.5 Å³ per formula unit, formation energy -3405 kcal/mol

Na2H20B4O17
Space group C2/c (No. 15), 172 atoms in the conventional cell
Cell: a = 11.804 Å, b = 10.410 Å, c = 12.132 Å, β = 107.19 °
Na ×4 at 0.5000 0.5000 0.0000
Na ×4 at 0.0000 0.8500 0.7500
B ×8 at 0.9140 0.3450 0.7837
B ×8 at 0.9004 0.4561 0.6059
H ×8 at 0.2404 0.2569 0.7214
H ×8 at 0.8851 0.4623 0.9576
H ×8 at 0.7003 0.3872 0.9631
H ×8 at 0.1356 0.2113 0.5159
H ×8 at 0.7012 0.4742 0.6915
H ×8 at 0.3711 0.5955 0.8023
H ×8 at 0.0822 0.1941 0.8827
H ×8 at 0.6938 0.6264 0.9637
H ×8 at 0.0973 0.6195 0.6610
H ×8 at 0.8828 0.7415 0.9043
O ×4 at 0.0000 0.2656 0.7500
O ×8 at 0.8431 0.4189 0.6827
O ×8 at 0.9803 0.4379 0.8747
O ×8 at 0.8384 0.2688 0.8319
O ×8 at 0.8344 0.5124 0.5048
O ×8 at 0.8759 0.8447 0.5508
O ×8 at 0.3765 0.5023 0.8050
O ×8 at 0.8807 0.1658 0.5376
O ×8 at 0.8817 0.7094 0.8286
Volume 356.0 Å³ per formula unit, formation energy -1581 kcal/mol

NaH4B3O7
Space group C2/c (No. 15), 120 atoms in the conventional cell
Cell: a = 18.297 Å, b = 9.837 Å, c = 6.229 Å, β = 104.37 °
Na ×8 at 0.8269 0.2374 0.8975
B ×8 at 0.6584 0.1717 0.5531
B ×8 at 0.5971 0.3989 0.5010
B ×8 at 0.5218 0.1995 0.5172
H ×8 at 0.9413 0.5592 0.4998
H ×8 at 0.6955 0.0671 0.8308
H ×8 at 0.7489 0.1160 0.4500
H ×8 at 0.5523 0.5788 0.4726
O ×8 at 0.9501 0.6575 0.5071
O ×8 at 0.6990 0.1616 0.7845
O ×8 at 0.6948 0.1002 0.4036
O ×8 at 0.6012 0.5364 0.4799
O ×8 at 0.5297 0.3406 0.5191
O ×8 at 0.6563 0.3194 0.4943
O ×8 at 0.5804 0.1171 0.5158
Volume 135.8 Å³ per formula unit, formation energy -718 kcal/mol

NaH5B2O6
Space group R32 (No. 155), 252 atoms in the conventional cell
Cell: a = 11.157 Å, c = 20.876 Å
Na ×9 at 0.6647 0.6667 0.1667
Na ×3 at 0.3333 0.6667 0.1667
Na ×6 at 0.3333 0.6667 0.7487
B ×18 at 0.0668 0.5684 0.0491
B ×18 at 0.2781 0.4286 0.9547
H ×18 at 0.1944 0.5045 0.0718
H ×18 at 0.1030 0.4295 0.9548
H ×18 at 0.7644 0.9379 0.1754
H ×18 at 0.7238 0.9323 0.1059
H ×18 at 0.1838 0.9506 0.9719
O ×9 at 0.4612 0.0000 0.0000
O ×18 at 0.7075 0.9627 0.2518
O ×18 at 0.2994 0.4655 0.0174
O ×18 at 0.1358 0.5299 0.0961
O ×18 at 0.1556 0.4019 0.9259
O ×18 at 0.7799 0.9099 0.1333
O ×9 at 0.8212 0.3333 0.3333
Volume 125.0 Å³ per formula unit, formation energy -596 kcal/mol

Na2H5B5O12
Space group P-1 (No. 2), 48 atoms in the conventional cell
Cell: a = 6.589 Å, b = 8.776 Å, c = 9.434 Å, α = 71.13 °, β = 74.64 °, γ = 71.50 °
Na ×2 at 0.9671 0.9072 0.3748
Na ×2 at 0.4392 0.5535 0.1711
B ×2 at 0.8668 0.3271 0.1606
B ×2 at 0.1915 0.2499 0.2824
B ×2 at 0.8496 0.4483 0.3667
B ×2 at 0.3841 0.9519 0.3722
B ×2 at 0.5959 0.1518 0.2617
H ×2 at 0.8397 0.5134 0.9626
H ×2 at 0.8177 0.5793 0.5149
H ×2 at 0.4980 0.7069 0.4298
H ×2 at 0.6999 0.7773 0.9951
H ×2 at 0.0915 0.7077 0.1098
O ×2 at 0.7999 0.1713 0.2230
O ×2 at 0.7993 0.4075 0.0113
O ×2 at 0.1011 0.2954 0.1461
O ×2 at 0.7544 0.4418 0.2592
O ×2 at 0.7358 0.5585 0.4534
O ×2 at 0.0569 0.3560 0.3861
O ×2 at 0.1964 0.0752 0.3678
O ×2 at 0.4119 0.2762 0.2400
O ×2 at 0.3612 0.7938 0.4230
O ×2 at 0.5842 0.9871 0.3304
O ×2 at 0.5691 0.8014 0.0743
O ×2 at 0.0770 0.7486 0.2009
Volume 240.7 Å³ per formula unit, formation energy -1082 kcal/mol

NaH4BO4
Space group P2_1/c (No. 14), 40 atoms in the conventional cell
Cell: a = 6.093 Å, b = 10.404 Å, c = 5.844 Å, β = 111.97 °
Na ×4 at 0.2571 0.9808 0.7479
B ×4 at 0.7768 0.9091 0.7248
H ×4 at 0.8837 0.0903 0.8473
H ×4 at 0.6359 0.8120 0.9291
H ×4 at 0.4806 0.8785 0.4256
H ×4 at 0.9897 0.7519 0.8557
O ×4 at 0.8292 0.0449 0.6899
O ×4 at 0.6418 0.9023 0.8850
O ×4 at 0.6464 0.8544 0.4792
O ×4 at 0.0076 0.8425 0.8345
Volume 85.9 Å³ per formula unit, formation energy -396 kcal/mol


## Polymorphs of NaBH4 (±4 kJ/mol)

a) Pnma, 52.8 Å³ per formula unit, relative energy 1.0 kJ/mol; a = 8.180 Å, b = 4.311 Å, c = 5.991 Å
   Na: 12 H at 2.35–2.66 Å, 6 B at 2.92–3.03 Å
   B: 4 H at 1.22 Å, 6 Na at 2.92–3.03 Å
   H: 1 B at 1.22 Å, 3 Na at 2.35–2.66 Å
b) P4_2/nmc, 52.9 Å³ per formula unit, relative energy 0.0 kJ/mol; a = 4.281 Å, c = 5.777 Å
   Na: 12 H at 2.40–2.53 Å, 6 B at 2.89–3.03 Å
   B: 4 H at 1.22 Å, 6 Na at 2.89–3.03 Å
   H: 1 B at 1.22 Å, 3 Na at 2.40–2.53 Å
c) P1, 67.8 Å³ per formula unit, relative energy 23.7 kJ/mol; a = 4.339 Å, b = 4.396 Å, c = 7.194 Å, α = 98.6 °, β = 90.0 °, γ = 90.9 °
   Na: 7 to 9 H at 2.22–2.61 Å, 3 to 4 B at 2.60–2.83 Å
   B: 4 H at 1.22 Å, 3 to 4 Na at 2.60–2.83 Å
   H: 1 B at 1.22 Å, 2 Na at 2.22–2.61 Å
d) P2_12_12_1, 61.5 Å³ per formula unit, relative energy 7.4 kJ/mol; a = 4.612 Å, b = 5.951 Å, c = 8.971 Å
   Na: 11 H at 2.23–2.94 Å, 5 B at 2.82–3.03 Å
   B: 4 H at 1.21 Å, 5 Na at 2.82–3.03 Å
   H: 1 B at 1.21 Å, 2 to 3 Na at 2.23–2.94 Å
e) F-43m, 55.0 Å³ per formula unit, relative energy 9.3 kJ/mol; a = 6.038 Å
   Na: 12 H at 2.52 Å, 6 B at 3.02 Å
   B: 4 H at 1.22 Å, 6 Na at 3.02 Å
   H: 1 B at 1.22 Å, 3 Na at 2.52 Å
f) P-43m, 53.5 Å³ per formula unit, relative energy 3.0 kJ/mol; a = 5.982 Å
   Na: 12 H at 2.49 Å, 6 B at 2.99 Å
   B: 4 H at 1.22 Å, 6 Na at 2.99 Å
   H: 1 B at 1.22 Å, 3 Na at 2.49 Å